Crystal structure (computed, ±0.05 eV/atom)

Pr7Ni3
Space group P6_3mc (No. 186), 20 atoms in the conventional cell
Cell: a = 9.868 Å, c = 6.267 Å
Pr ×2 at 0.6667 0.3333 0.0417; neighbours 3 Ni at 2.87 Å, 12 Pr at 3.52–3.90 Å
Pr ×6 at 0.8744 0.7488 0.2537; neighbours 4 Ni at 2.86–3.65 Å, 11 Pr at 3.64–3.80 Å
Pr ×6 at 0.4608 0.9216 0.0585; neighbours 4 Ni at 2.82–3.50 Å, 11 Pr at 3.41–3.90 Å
Ni ×6 at 0.1886 0.3772 0.3095; neighbours 9 Pr at 2.82–3.65 Å
Volume 264.2 Å³ per formula unit, formation energy −0.214 eV/atom

---

Crystal structures (±1.2 kcal/mol per atom)

BaMg2
Space group P6_3/mmc (No. 194), 12 atoms in the conventional cell
Cell: a = 6.616 Å, c = 10.478 Å
Ba ×4 at 0.3333 0.6667 0.4438
Mg ×6 at 0.1617 0.3234 0.7500
Mg ×2 at 0.0000 0.0000 0.0000
Volume 99.3 Å³ per formula unit, formation energy -8 kcal/mol

MgH12SeO9
Space group R3 (No. 146), 69 atoms in the conventional cell
Cell: a = 8.892 Å, c = 8.879 Å
Mg ×3 at 0.0000 0.0000 0.9949
H ×9 at 0.5582 0.0362 0.4886
H ×9 at 0.7632 0.1321 0.4938
H ×9 at 0.9781 0.1582 0.7431
H ×9 at 0.2724 0.9173 0.5399
Se ×3 at 0.0000 0.0000 0.4721
O ×9 at 0.9465 0.1369 0.5582
O ×9 at 0.6634 0.1386 0.4543
O ×9 at 0.3362 0.8556 0.5178
Volume 202.7 Å³ per formula unit, formation energy -691 kcal/mol

NdTm3
Space group P6_3/mmc (No. 194), 8 atoms in the conventional cell
Cell: a = 7.098 Å, c = 5.635 Å
Nd ×2 at 0.3333 0.6667 0.7500
Tm ×6 at 0.1655 0.3309 0.2500
Volume 122.9 Å³ per formula unit, formation energy 1 kcal/mol